Mixtures of solids and their lowest-energy products at 0 K (computed, from a machine-learned potential)

PrI3 + SnI4: no products of lower energy found
3 Ag2Se + 2 Ga -> 6 Ag + Ga2Se3   -2.42 ± 0.4 eV
AuF3 + BF3: no products of lower energy found
GeS2 + 2 Sn -> Ge + 2 SnS   -0.80 ± 0.17 eV
SbI3 + SnI2: no products of lower energy found
SrBr2 + PBr5: no products of lower energy found
PuO2 + WO3: no products of lower energy found
TaF5 + 5 Cs -> Ta + 5 CsF   -8.84 ± 0.2 eV